Crystal structures of CsH5N2 (computed, ±5 kJ/mol)

a) Pnma, 93.6 Å³ per formula unit, relative energy 11.4 kJ/mol
   Cs: 9 N at 2.99–4.04 Å
   H: 1 N at 1.03 Å
   H: 1 N at 1.02 Å
   H: 1 N at 1.02 Å
   H: 1 N at 1.03 Å
   N: 2 H at 1.02 Å, 5 Cs at 2.99–4.04 Å
   N: 3 H at 1.02 Å, 4 Cs at 3.30–3.46 Å

b) Pnma, 91.8 Å³ per formula unit, relative energy 0.0 kJ/mol
   Cs: 11 N at 3.05–4.10 Å
   H: 1 N at 1.02 Å
   H: 1 N at 1.02 Å
   H: 1 N at 1.02 Å
   H: 1 N at 1.03 Å
   N: 2 H at 1.02 Å, 5 Cs at 3.05–4.10 Å
   N: 3 H at 1.02 Å, 6 Cs at 3.42–3.82 Å

Crystal structures of CsHO (±0.5 kcal/mol)

a) Pnma, 53.9 Å³ per formula unit, energy above the lowest 0.0 kcal/mol
   Cs: 7 O at 3.01–3.40 Å
   H: 1 O at 0.97 Å
   O: 1 H at 0.97 Å, 7 Cs at 3.01–3.40 Å

b) Cmc2_1, 53.9 Å³ per formula unit, energy above the lowest 0.0 kcal/mol
   Cs: 7 O at 3.01–3.40 Å
   H: 1 O at 0.97 Å
   O: 1 H at 0.97 Å, 7 Cs at 3.01–3.40 Å

Crystal structures of CsHgBr3 (±7 meV/atom)

1) C2/c, 178.8 Å³ per formula unit, energy above the lowest 0 meV/atom; a = 23.242 Å, b = 7.845 Å, c = 14.333 Å, β = 124.8 °
   Cs: 11 to 12 Br at 3.57–4.59 Å
   Hg: 6 Br at 2.47–3.36 Å
   Br: 2 Hg at 2.47–3.36 Å, 3 to 4 Cs at 3.57–4.59 Å
2) Pm-3m, 166.5 Å³ per formula unit, energy above the lowest 34 meV/atom; a = 5.501 Å
   Cs: 12 Br at 3.89 Å
   Hg: 6 Br at 2.75 Å
   Br: 2 Hg at 2.75 Å, 4 Cs at 3.89 Å

Crystal structures of CsHgCl3 (±3 kJ/mol)

1) Pm-3m, 144.3 Å³ per formula unit, relative energy 9.3 kJ/mol; a = 5.245 Å
   Cs: 12 Cl at 3.71 Å
   Hg: 6 Cl at 2.62 Å
   Cl: 2 Hg at 2.62 Å, 4 Cs at 3.71 Å

2) P1, 154.9 Å³ per formula unit, relative energy 1.3 kJ/mol; a = 9.290 Å, b = 9.353 Å, c = 15.468 Å, α = 89.6 °, β = 88.2 °, γ = 67.3 °
   Cs: 10 to 12 Cl at 3.44–4.49 Å
   Hg: 4 to 6 Cl at 2.34–3.23 Å
   Cl: 1 to 2 Hg at 2.34–3.23 Å, 2 to 4 Cs at 3.44–4.49 Å

3) Pbam, 149.9 Å³ per formula unit, relative energy 5.4 kJ/mol; a = 7.440 Å, b = 7.448 Å, c = 5.410 Å
   Cs: 12 Cl at 3.72–3.79 Å
   Hg: 6 Cl at 2.42–2.85 Å
   Cl: 2 Hg at 2.42–2.85 Å, 4 Cs at 3.72–3.79 Å

4) P3_2, 154.6 Å³ per formula unit, relative energy 0.0 kJ/mol; a = 13.139 Å, c = 9.309 Å
   Cs: 12 Cl at 3.48–4.26 Å
   Hg: 6 Cl at 2.37–3.08 Å
   Cl: 2 Hg at 2.37–3.08 Å, 4 Cs at 3.48–4.26 Å

Crystal structures of CsHoMo2O8 (±1.9 kcal/mol)

a) C2/c, 161.6 Å³ per formula unit, relative energy 6.6 kcal/mol; a = 10.639 Å, b = 10.434 Å, c = 7.660 Å, β = 130.5 °
   Cs (0.000, 0.193, 0.250): 14 O at 2.86–3.94 Å
   Ho (0.000, 0.769, 0.250): 8 O at 2.26–2.65 Å
   Mo (0.807, 0.502, 0.267): 6 O at 1.74–2.38 Å
   O (0.815, 0.429, 0.071): 2 Mo at 1.74–2.38 Å, 2 Cs at 2.86 Å
   O (0.271, 0.658, 0.371): 1 Mo at 1.82 Å, 2 Ho at 2.40–2.65 Å, 2 Cs at 3.14–3.94 Å
   O (0.024, 0.608, 0.469): 2 Mo at 1.98–2.08 Å, 1 Ho at 2.26 Å, 1 Cs at 3.12 Å
   O (0.633, 0.423, 0.203): 1 Mo at 1.78 Å, 1 Ho at 2.32 Å, 2 Cs at 3.02–3.28 Å

b) Pccm, 187.4 Å³ per formula unit, relative energy 0.0 kcal/mol; a = 5.026 Å, b = 9.399 Å, c = 7.936 Å
   Cs (0.500, 0.000, 0.250): 12 O at 3.06–3.90 Å
   Ho (0.500, 0.500, 0.250): 8 O at 2.28–2.43 Å
   Mo (0.025, 0.694, 0.500): 5 O at 1.71–2.66 Å
   O (0.752, 0.562, 0.500): 2 Mo at 1.85–2.66 Å, 2 Ho at 2.43 Å
   O (0.759, 0.690, 0.177): 1 Mo at 1.78 Å, 1 Ho at 2.28 Å, 1 Cs at 3.25 Å
   O (0.884, 0.860, 0.500): 1 Mo at 1.71 Å, 4 Cs at 3.06–3.90 Å

c) P2/c, 187.5 Å³ per formula unit, relative energy 0.0 kcal/mol; a = 9.423 Å, b = 5.026 Å, c = 7.923 Å, β = 92.0 °
   Cs (0.000, 0.538, 0.750): 10 O at 3.07–3.66 Å
   Ho (0.500, 0.499, 0.750): 8 O at 2.28–2.43 Å
   Mo (0.306, 0.024, 0.492): 5 O at 1.71–2.67 Å
   O (0.139, 0.115, 0.983): 1 Mo at 1.71 Å, 3 Cs at 3.07–3.66 Å
   O (0.312, 0.239, 0.314): 1 Mo at 1.78 Å, 1 Ho at 2.28 Å, 1 Cs at 3.17 Å
   O (0.437, 0.249, 0.997): 2 Mo at 1.85–2.67 Å, 2 Ho at 2.42 Å
   O (0.310, 0.241, 0.669): 1 Mo at 1.78 Å, 1 Ho at 2.28 Å, 1 Cs at 3.36 Å

Crystal structures of CsIO3 (±7 meV/atom)

A) Pm-3m, 92.7 Å³ per formula unit, energy above the lowest 2114 meV/atom
   Cs: 6 O at 2.26 Å, 8 I at 3.92 Å
   I: 8 Cs at 3.92 Å
   O: 2 Cs at 2.26 Å
B) Pmn2_1, 98.6 Å³ per formula unit, energy above the lowest 0 meV/atom
   Cs: 12 O at 3.18–3.42 Å
   I: 3 O at 1.81 Å
   O: 1 I at 1.81 Å, 4 Cs at 3.18–3.41 Å
   O: 1 I at 1.81 Å, 4 Cs at 3.20–3.42 Å